Crystal structures (calculated, ±1.2 kcal/mol per atom)

LiCeCu2P2
Space group P-3m1 (No. 164), 6 atoms in the conventional cell
Cell: a = 4.029 Å, c = 6.736 Å
Li ×1 at 0.0000 0.0000 0.5000
Ce ×1 at 0.0000 0.0000 0.0000
Cu ×2 at 0.3333 0.6667 0.3431
P ×2 at 0.3333 0.6667 0.7305
Volume 94.7 Å³ per formula unit, formation energy -126 kcal/mol

La5Ni2Al3
Space group Cmcm (No. 63), 40 atoms in the conventional cell
Cell: a = 14.205 Å, b = 6.885 Å, c = 10.436 Å
La ×8 at 0.6250 0.0000 0.0000
La ×8 at 0.7821 0.7581 0.7500
La ×4 at 0.0000 0.8874 0.2500
Al ×4 at 0.5000 0.8806 0.2500
Al ×8 at 0.6470 0.5000 0.0000
Ni ×8 at 0.0000 0.1693 0.4398
Volume 255.2 Å³ per formula unit, formation energy -90 kcal/mol

Rb2NaPdF6
Space group I4/mmm (No. 139), 20 atoms in the conventional cell
Cell: a = 5.914 Å, c = 8.748 Å
Rb ×4 at 0.5000 0.0000 0.7500
Na ×2 at 0.5000 0.5000 0.0000
Pd ×2 at 0.0000 0.0000 0.0000
F ×8 at 0.2679 0.7321 0.5000
F ×4 at 0.5000 0.5000 0.7464
Volume 153.0 Å³ per formula unit, formation energy -559 kcal/mol

Y21B7C14I18
Space group P-1 (No. 2), 120 atoms in the conventional cell
Cell: a = 10.570 Å, b = 15.484 Å, c = 18.354 Å, α = 82.35 °, β = 85.47 °, γ = 83.35 °
Y ×2 at 0.0833 0.6298 0.2078
Y ×2 at 0.1682 0.3159 0.5556
Y ×2 at 0.9025 0.2317 0.6503
Y ×2 at 0.1125 0.4261 0.3545
Y ×2 at 0.1610 0.2054 0.7638
Y ×2 at 0.8688 0.9425 0.3692
Y ×2 at 0.1206 0.9817 0.9356
Y ×2 at 0.8509 0.8301 0.5758
Y ×2 at 0.1214 0.8731 0.1484
Y ×2 at 0.1456 0.6045 0.8457
Y ×2 at 0.8792 0.2832 0.3570
Y ×2 at 0.8414 0.6435 0.0890
Y ×2 at 0.1156 0.9131 0.4909
Y ×2 at 0.8918 0.1445 0.2108
Y ×2 at 0.1110 0.4946 0.0634
Y ×2 at 0.8276 0.5397 0.3019
Y ×2 at 0.1185 0.5726 0.4964
Y ×2 at 0.1264 0.2769 0.2188
Y ×2 at 0.1477 0.1198 0.0835
Y ×2 at 0.8537 0.9792 0.7092
Y ×2 at 0.8980 0.2591 0.0034
B ×2 at 0.9915 0.6055 0.3623
B ×2 at 0.0159 0.8897 0.6355
B ×2 at 0.9981 0.5333 0.7760
B ×2 at 0.0281 0.0317 0.7738
B ×2 at 0.0541 0.1739 0.9220
B ×2 at 0.9939 0.2548 0.5032
B ×2 at 0.9593 0.6749 0.9220
C ×2 at 0.9980 0.6106 0.9861
C ×2 at 0.0463 0.4686 0.8373
C ×2 at 0.9673 0.5313 0.4162
C ×2 at 0.0302 0.2516 0.8704
C ×2 at 0.9811 0.9722 0.5887
C ×2 at 0.0044 0.1181 0.7302
C ×2 at 0.0320 0.1719 0.3027
C ×2 at 0.9754 0.9758 0.8390
C ×2 at 0.0249 0.3211 0.4419
C ×2 at 0.9598 0.8255 0.4503
C ×2 at 0.9417 0.6784 0.3100
C ×2 at 0.0275 0.6147 0.7301
C ×2 at 0.0069 0.2433 0.1228
C ×2 at 0.0092 0.1095 0.9811
I ×2 at 0.3301 0.0275 0.8184
I ×2 at 0.6975 0.2668 0.5121
I ×2 at 0.3599 0.1682 0.6230
I ×2 at 0.6306 0.6717 0.2179
I ×2 at 0.2892 0.5868 0.3343
I ×2 at 0.3418 0.4910 0.9480
I ×2 at 0.3493 0.1298 0.2041
I ×2 at 0.3554 0.6001 0.7176
I ×2 at 0.3609 0.4502 0.5588
I ×2 at 0.6729 0.2441 0.1192
I ×2 at 0.6929 0.5738 0.8149
I ×2 at 0.6901 0.3078 0.8934
I ×2 at 0.3298 0.8540 0.2630
I ×2 at 0.6465 0.7044 0.5974
I ×2 at 0.6649 0.0447 0.9562
I ×2 at 0.6888 0.1252 0.3493
I ×2 at 0.3498 0.0116 0.4244
I ×2 at 0.6476 0.7766 0.0059
Volume 1475.5 Å³ per formula unit, formation energy -1473 kcal/mol

Cs2Hg27
Space group Im-3 (No. 204), 174 atoms in the conventional cell
Cell: a = 16.473 Å
Cs ×12 at 0.5000 0.0000 0.3026
Hg ×24 at 0.9070 0.5871 0.0000
Hg ×24 at 0.7367 0.7249 0.0000
Hg ×24 at 0.8960 0.1647 0.0000
Hg ×24 at 0.0000 0.2850 0.1002
Hg ×48 at 0.1438 0.8250 0.3527
Hg ×16 at 0.3252 0.6748 0.3252
Hg ×2 at 0.0000 0.0000 0.0000
Volume 745.0 Å³ per formula unit, formation energy -60 kcal/mol

LiH4NSO5
Space group Pbca (No. 61), 96 atoms in the conventional cell
Cell: a = 6.624 Å, b = 18.310 Å, c = 7.232 Å
Li ×8 at 0.4095 0.2381 0.7456
H ×8 at 0.3138 0.0971 0.9722
H ×8 at 0.1534 0.0591 0.1263
H ×8 at 0.2872 0.0045 0.9832
H ×8 at 0.9803 0.0964 0.8831
S ×8 at 0.1548 0.3442 0.9472
N ×8 at 0.2147 0.0542 0.9956
O ×8 at 0.3380 0.1650 0.5608
O ×8 at 0.4731 0.1709 0.9417
O ×8 at 0.1621 0.2924 0.7913
O ×8 at 0.1432 0.4196 0.8772
O ×8 at 0.0656 0.0530 0.8572
Volume 109.6 Å³ per formula unit, formation energy -336 kcal/mol

KPr9Si6O26
Space group P3 (No. 143), 42 atoms in the conventional cell
Cell: a = 9.545 Å, c = 7.116 Å
K ×1 at 0.0000 0.0000 0.4979
Pr ×1 at 0.6667 0.3333 0.0008
Pr ×1 at 0.6667 0.3333 0.5002
Pr ×1 at 0.0000 0.0000 0.9977
Pr ×3 at 0.3429 0.4347 0.7496
Pr ×3 at 0.3203 0.8995 0.2532
Si ×3 at 0.9620 0.2689 0.7530
Si ×3 at 0.7008 0.0656 0.2441
O ×3 at 0.8551 0.0745 0.7683
O ×3 at 0.8033 0.2633 0.2535
O ×3 at 0.6515 0.4964 0.7486
O ×3 at 0.0211 0.8277 0.2277
O ×1 at 0.3333 0.6667 0.7560
O ×1 at 0.3333 0.6667 0.2482
O ×3 at 0.0835 0.3385 0.5737
O ×3 at 0.5807 0.0220 0.0630
O ×3 at 0.5855 0.0091 0.4305
O ×3 at 0.0828 0.3310 0.9344
Volume 561.5 Å³ per formula unit, formation energy -3484 kcal/mol

ErFe4Ge2
Space group Pnnm (No. 58), 14 atoms in the conventional cell
Cell: a = 6.657 Å, b = 7.610 Å, c = 4.038 Å
Er ×2 at 0.0000 0.0000 0.0000
Fe ×4 at 0.9348 0.6497 0.5000
Fe ×4 at 0.3575 0.1217 0.5000
Ge ×4 at 0.7445 0.6860 0.0000
Volume 102.3 Å³ per formula unit, formation energy -54 kcal/mol

Crystal structure (±0.03 eV/atom)

Al2O3
Space group P-3m1 (No. 164), 5 atoms in the conventional cell
Cell: a = 2.979 Å, c = 7.478 Å
Al ×2 at 0.0000 0.0000 0.7781
O ×2 at 0.3333 0.6667 0.7010
O ×1 at 0.0000 0.0000 0.0000
Volume 57.5 Å³ per formula unit, formation energy -3.179 eV/atom